## NaTlO2 polymorphs (computed, machine-learned potential, ±7 meV/atom)

1) R-3m, 52.6 Å³ per formula unit, energy above the lowest 0 meV/atom; a = 3.337 Å, c = 16.375 Å
   Na (0.667, 0.333, 0.833): 6 O at 2.45 Å
   Tl (0.333, 0.667, 0.667): 6 O at 2.28 Å
   O (0.000, 0.000, 0.741): 3 Tl at 2.28 Å, 3 Na at 2.45 Å
2) I4_1/amd, 52.6 Å³ per formula unit, energy above the lowest 18 meV/atom; a = 4.772 Å, c = 9.239 Å; origin choice 2
   Na (0.500, 0.250, 0.125): 6 O at 2.39–2.50 Å
   Tl (0.500, 0.750, 0.375): 6 O at 2.12–2.39 Å
   O (0.000, 0.750, 0.355): 3 Tl at 2.12–2.39 Å, 3 Na at 2.39–2.50 Å
3) P4/mmm, 49.7 Å³ per formula unit, energy above the lowest 155 meV/atom; a = 3.362 Å, c = 4.398 Å
   Na (0.000, 0.000, 0.000): 6 O at 2.20–2.38 Å
   Tl (0.500, 0.500, 0.500): 6 O at 2.20–2.38 Å
   O (0.000, 0.000, 0.500): 2 Na at 2.20 Å, 4 Tl at 2.38 Å
   O (0.500, 0.500, 0.000): 2 Tl at 2.20 Å, 4 Na at 2.38 Å